# Reaction energies between solids at 0 K (computed)

6 AgI + Y2Te3 → 3 Ag2Te + 2 YI3
Formation energies (eV): AgI -0.6455; Y2Te3 -8.4134; Ag2Te -0.3415; YI3 -6.5443.
ΔE = 3×(-0.3415) + 2×(-6.5443) − 6×(-0.6455) − 1×(-8.4134) ≈ -1.83 ± 0.5 eV

Mg3N2 + Ga2Te3 → 3 MgTe + 2 GaN
Formation energies (eV): Mg3N2 -4.535; Ga2Te3 -2.044; MgTe -2.151; GaN -1.367.
ΔE = 3×(-2.151) + 2×(-1.367) − 1×(-4.535) − 1×(-2.044) ≈ -2.61 ± 0.3 eV

NdCl3 + GdBr3 → NdBr3 + GdCl3
Formation energies (eV): NdCl3 -10.754; GdBr3 -8.402; NdBr3 -8.723; GdCl3 -10.527.
ΔE = 1×(-8.723) + 1×(-10.527) − 1×(-10.754) − 1×(-8.402) ≈ -0.09 ± 0.06 eV

4 LuN + 3 ZrS2 → 2 Lu2S3 + Zr3N4
Formation energies (eV): LuN -4.007; ZrS2 -5.228; Lu2S3 -11.690; Zr3N4 -11.784.
ΔE = 2×(-11.690) + 1×(-11.784) − 4×(-4.007) − 3×(-5.228) ≈ -3.45 ± 0.6 eV

3 CsI + AlF3 → 3 CsF + AlI3
Formation energies (eV): CsI -3.6087; AlF3 -15.7026; CsF -5.7554; AlI3 -3.1389.
ΔE = 3×(-5.7554) + 1×(-3.1389) − 3×(-3.6087) − 1×(-15.7026) ≈ 6.12 ± 0.07 eV

CaBr2 + SrSe → CaSe + SrBr2
Formation energies (eV): CaBr2 -6.963; SrSe -4.762; CaSe -4.628; SrBr2 -7.359.
ΔE = 1×(-4.628) + 1×(-7.359) − 1×(-6.963) − 1×(-4.762) ≈ -0.26 ± 0.15 eV

2 Li3N + 3 ZnI2 → 6 LiI + Zn3N2
Formation energies (eV): Li3N -1.74; ZnI2 -2.25; LiI -2.82; Zn3N2 -0.24.
ΔE = 6×(-2.82) + 1×(-0.24) − 2×(-1.74) − 3×(-2.25) = -6.93 ± 0.6 eV

3 CaCl2 + La2S3 → 3 CaS + 2 LaCl3
Formation energies (eV): CaCl2 -8.300; La2S3 -12.452; CaS -4.925; LaCl3 -11.148.
ΔE = 3×(-4.925) + 2×(-11.148) − 3×(-8.300) − 1×(-12.452) ≈ 0.28 ± 0.3 eV

3 LiBr + GaCl3 → 3 LiCl + GaBr3
Formation energies (eV): LiBr -3.573; GaCl3 -5.411; LiCl -4.250; GaBr3 -3.870.
ΔE = 3×(-4.250) + 1×(-3.870) − 3×(-3.573) − 1×(-5.411) ≈ -0.49 ± 0.07 eV

Y2O3 + 2 LuI3 → 2 YI3 + Lu2O3
Formation energies (eV): Y2O3 -19.940; LuI3 -5.780; YI3 -6.544; Lu2O3 -19.872.
ΔE = 2×(-6.544) + 1×(-19.872) − 1×(-19.940) − 2×(-5.780) ≈ -1.46 ± 0.2 eV